# Lowest-energy products of mixtures of solids, 0 K (calculated, from a machine-learned potential)

ErCl3 + TlCl3: no products of lower energy found
NiCl2 + BCl3: no products of lower energy found
HoI3 + Hg: no products of lower energy found

---

# Crystal structures (±3 kJ/mol per atom)

K2CuErCl6
Space group Fm-3m (No. 225), 40 atoms in the conventional cell
Cell: a = 10.174 Å
K ×8 at 0.2500 0.2500 0.7500
Er ×4 at 0.5000 0.0000 0.5000
Cu ×4 at 0.0000 0.5000 0.0000
Cl ×24 at 0.7535 0.5000 0.0000
Volume 263.3 Å³ per formula unit, formation energy -2016 kJ/mol
Same arrangement of atoms: Sr2TbGeO6, ZnY2ZrO6, Cs2NaPbF6, Rb2NaSbCl6

CuErTe2ClO6
Space group P2_1/c (No. 14), 44 atoms in the conventional cell
Cell: a = 5.362 Å, b = 14.884 Å, c = 9.008 Å, β = 98.74 °
Er ×4 at 0.7448 0.4130 0.4731
Cu ×4 at 0.2710 0.7766 0.3288
Te ×4 at 0.2490 0.3483 0.7195
Te ×4 at 0.7724 0.5885 0.7957
Cl ×4 at 0.2738 0.8933 0.5505
O ×4 at 0.3731 0.0163 0.8627
O ×4 at 0.0306 0.6395 0.7055
O ×4 at 0.5269 0.6759 0.7242
O ×4 at 0.0128 0.7887 0.9064
O ×4 at 0.4994 0.6747 0.3987
O ×4 at 0.8779 0.9560 0.8708
Volume 177.6 Å³ per formula unit, formation energy -1914 kJ/mol

---

# R2CuErCl6 (Fm-3m), R = K, Rb and Cs (±0.7 kcal/mol per atom)

| compound | a (Å) | volume per formula unit (Å³) | energy of formation (kcal/mol) |
| --- | --- | --- | --- |
| K2CuErCl6 | 10.174 | 263.3 | -482 |
| Rb2CuErCl6 | 10.223 | 267.1 | -493 |
| Cs2CuErCl6 | 10.323 | 275.0 | -505 |

---

# Crystal structure (±3 kJ/mol per atom)

ErCl3O6
Space group P2/c (No. 13), 20 atoms in the conventional cell
Cell: a = 5.882 Å, b = 6.390 Å, c = 9.598 Å, β = 109.19 °
Er ×2 at 0.0000 0.3523 0.2500
Cl ×4 at 0.1483 0.8097 0.4354
Cl ×2 at 0.5000 0.9771 0.7500
O ×4 at 0.6603 0.1641 0.1878
O ×4 at 0.2358 0.6197 0.3635
O ×4 at 0.9719 0.2657 0.0167
Volume 170.4 Å³ per formula unit, formation energy -744 kJ/mol

---

# M2LiErCl6 (Fm-3m), M = K, Rb and Cs (±0.03 eV per atom)

| compound | a (Å) | formation energy from the elements (eV per formula unit) |
| --- | --- | --- |
| K2LiErCl6 | 10.140 | -24.00 |
| Rb2LiErCl6 | 10.203 | -24.46 |
| Cs2LiErCl6 | 10.333 | -24.98 |

---

# Lowest-energy products of mixtures of solids, 0 K

ErCl3 + TmCl3: no products of lower energy found

CdS + In2S3 = CdIn2S4
Formation energies (eV): CdS -1.60; In2S3 -3.71; CdIn2S4 -5.57.
ΔE = 1×(-5.57) − 1×(-1.60) − 1×(-3.71) = -0.26 ± 0.16 eV

Ga2S3 + 2 SnS = Ga2Sn2S5
Formation energies (eV): Ga2S3 -4.34; SnS -1.06; Ga2Sn2S5 -6.52.
ΔE = 1×(-6.52) − 1×(-4.34) − 2×(-1.06) = -0.06 ± 0.2 eV

---

# Bond lengths by coordination number

| bond | neighbours | average length, median (Å) | average length, middle 80% (Å) | crystals | example |
| --- | --- | --- | --- | --- | --- |
| Er–Cl | 6 | 2.59 | 2.58–2.62 | 31 | K3ErCl6 |
| Er–Cl | 7 | 2.70 | 2.69–2.71 | 4 | KEr2Cl7 |

---

# Polymorphs of ErClO (±1.9 kJ/mol)

a) Pmmn, 64.1 Å³ per formula unit, relative energy 16.3 kJ/mol; a = 3.727 Å, b = 4.138 Å, c = 8.314 Å; origin choice 2
   Er (0.250, 0.750, 0.126): 4 O at 2.21–2.28 Å, 2 Cl at 2.64 Å
   Cl (0.750, 0.750, 0.351): 2 Er at 2.64 Å
   O (0.750, 0.750, 0.968): 4 Er at 2.21–2.28 Å
b) P4/nmm, 48.5 Å³ per formula unit, relative energy 0.0 kJ/mol; a = 3.850 Å, c = 6.541 Å; origin choice 2
   Er (0.250, 0.250, 0.170): 4 O at 2.22 Å, 6 Cl at 3.00–3.55 Å
   Cl (0.250, 0.250, 0.628): 6 Er at 3.00–3.55 Å
   O (0.250, 0.750, 0.000): 4 Er at 2.22 Å

---

# Crystal structure (±0.05 eV/atom)

ErCo5P3
Space group Pnma (No. 62), 36 atoms in the conventional cell
Cell: a = 11.699 Å, b = 3.619 Å, c = 10.238 Å
Er ×4 at 0.7038 0.2500 0.0832; neighbours 7 P at 2.76–3.67 Å, 12 Co at 2.88–3.61 Å, 2 Er at 3.62 Å
Co ×4 at 0.9900 0.2500 0.2155; neighbours 5 P at 2.22–2.57 Å, 8 Co at 2.63–2.75 Å, 2 Er at 3.24–3.61 Å
Co ×4 at 0.4874 0.2500 0.9072; neighbours 4 P at 2.27–2.31 Å, 5 Co at 2.57–2.68 Å, 3 Er at 2.88–3.11 Å
Co ×4 at 0.1766 0.2500 0.7205; neighbours 4 P at 2.16–2.33 Å, 5 Co at 2.56–2.74 Å, 3 Er at 3.04–3.13 Å
Co ×4 at 0.6980 0.2500 0.3829; neighbours 4 P at 2.25–2.29 Å, 5 Co at 2.52–2.63 Å, 3 Er at 2.97–3.07 Å
Co ×4 at 0.9321 0.2500 0.9668; neighbours 4 P at 2.15–2.22 Å, 7 Co at 2.50–2.75 Å, 1 Er at 2.93 Å
P ×4 at 0.1130 0.2500 0.9183; neighbours 7 Co at 2.16–2.57 Å, 2 Er at 2.80 Å
P ×4 at 0.8698 0.2500 0.7690; neighbours 7 Co at 2.15–2.45 Å, 2 Er at 2.76 Å
P ×4 at 0.3900 0.2500 0.0999; neighbours 7 Co at 2.22–2.33 Å, 3 Er at 2.83–3.67 Å
Volume 108.4 Å³ per formula unit, formation energy -0.865 eV/atom

---

# Crystal structures (±3 kJ/mol per atom)

MgEr2Cr2O8
Space group C2 (No. 5), 26 atoms in the conventional cell
Cell: a = 6.283 Å, b = 10.084 Å, c = 6.095 Å, β = 120.94 °
Er ×2 at 0.0000 0.1544 0.5000; neighbours 8 O at 2.21–2.48 Å
Er ×2 at 0.0000 0.8744 0.0000; neighbours 8 O at 2.30–2.44 Å
Mg ×2 at 0.0000 0.8672 0.5000; neighbours 6 O at 1.95–2.55 Å
Cr ×2 at 0.0000 0.3806 0.0000; neighbours 4 O at 1.76–1.78 Å
Cr ×2 at 0.0000 0.6008 0.5000; neighbours 4 O at 1.74–1.84 Å
O ×4 at 0.9114 0.7253 0.6600; neighbours 1 Cr at 1.84 Å, 1 Mg at 1.97 Å, 2 Er at 2.36–2.38 Å
O ×4 at 0.8993 0.2890 0.1754; neighbours 1 Cr at 1.76 Å, 2 Er at 2.21–2.33 Å
O ×4 at 0.7198 0.4704 0.8038; neighbours 1 Cr at 1.78 Å, 1 Mg at 1.95 Å, 2 Er at 2.44–2.48 Å
O ×4 at 0.7178 0.5170 0.3381; neighbours 1 Cr at 1.74 Å, 2 Er at 2.30–2.48 Å, 1 Mg at 2.55 Å
Volume 165.6 Å³ per formula unit, formation energy -3535 kJ/mol

ErCrO4
Space group I4_1/amd (No. 141), 24 atoms in the conventional cell, origin choice 2
Cell: a = 7.074 Å, c = 6.203 Å
Er ×4 at 0.0000 0.2500 0.8750; neighbours 8 O at 2.28–2.40 Å
Cr ×4 at 0.5000 0.2500 0.1250; neighbours 4 O at 1.70 Å
O ×16 at 0.5000 0.9343 0.6990; neighbours 1 Cr at 1.70 Å, 2 Er at 2.28–2.40 Å
Volume 77.6 Å³ per formula unit, formation energy -1596 kJ/mol